## Crystal structures (computed, from a machine-learned potential, ±0.05 eV per atom)

### Mg3H16P2O16
Space group C2/c (No. 15), 148 atoms in the conventional cell
Cell: a = 4.635 Å, b = 27.480 Å, c = 9.882 Å, β = 102.06 °
Mg ×4 at 0.5000 0.6839 0.2500; neighbours 6 O at 2.06–2.10 Å
Mg ×4 at 0.5000 0.5770 0.2500; neighbours 6 O at 2.03–2.09 Å
Mg ×4 at 0.0000 0.6285 0.7500; neighbours 6 O at 2.02–2.12 Å
P ×8 at 0.5715 0.8687 0.9354; neighbours 4 O at 1.53–1.55 Å
H ×8 at 0.4898 0.5891 0.8761; neighbours 1 O at 0.98 Å
H ×8 at 0.4853 0.6690 0.8742; neighbours 1 O at 0.99 Å
H ×8 at 0.6914 0.5095 0.6500; neighbours 1 O at 0.97 Å
H ×8 at 0.7591 0.7336 0.7902; neighbours 1 O at 0.97 Å
H ×8 at 0.7616 0.5751 0.5491; neighbours 1 O at 0.99 Å
H ×8 at 0.7686 0.6909 0.5637; neighbours 1 O at 0.98 Å
H ×8 at 0.3563 0.7746 0.6228; neighbours 1 O at 0.98 Å
H ×8 at 0.3657 0.9617 0.6237; neighbours 1 O at 0.98 Å
O ×8 at 0.3190 0.7384 0.3492; neighbours 2 H at 0.97 Å, 1 Mg at 2.06 Å
O ×8 at 0.7847 0.6304 0.9078; neighbours 1 P at 1.55 Å, 1 Mg at 2.02 Å
O ×8 at 0.1810 0.8690 0.6459; neighbours 1 P at 1.53 Å, 2 Mg at 2.06–2.08 Å
O ×8 at 0.1832 0.9742 0.6455; neighbours 2 H at 0.97 Å, 1 Mg at 2.03 Å
O ×8 at 0.7115 0.6840 0.6523; neighbours 2 H at 0.98 Å, 1 Mg at 2.12 Å
O ×8 at 0.7106 0.5754 0.6420; neighbours 2 H at 0.98 Å, 1 Mg at 2.11 Å
O ×8 at 0.3827 0.9152 0.9041; neighbours 1 P at 1.54 Å, 1 Mg at 2.09 Å
O ×8 at 0.3855 0.8222 0.9052; neighbours 1 P at 1.53 Å, 1 Mg at 2.10 Å
Volume 307.7 Å³ per formula unit, formation energy -66.42 eV per formula unit

### Mg7H4P6O24
Space group P-1 (No. 2), 41 atoms in the conventional cell
Cell: a = 6.395 Å, b = 7.816 Å, c = 9.387 Å, α = 104.60 °, β = 108.60 °, γ = 100.95 °
Mg ×2 at 0.3835 0.4565 0.1096; neighbours 6 O at 2.02–2.20 Å
Mg ×1 at 0.0000 0.0000 0.0000; neighbours 6 O at 2.04–2.23 Å
Mg ×2 at 0.0544 0.7101 0.5139; neighbours 6 O at 2.03–2.08 Å
Mg ×2 at 0.2758 0.8083 0.2842; neighbours 5 O at 1.98–2.12 Å
P ×2 at 0.7717 0.8528 0.2231; neighbours 4 O at 1.52–1.58 Å
P ×2 at 0.9111 0.4181 0.1711; neighbours 4 O at 1.52 Å
P ×2 at 0.5904 0.7681 0.6284; neighbours 4 O at 1.51–1.59 Å
H ×2 at 0.8187 0.1226 0.1949; neighbours 1 O at 1.03 Å
H ×2 at 0.6364 0.5834 0.4388; neighbours 1 O at 1.00 Å
O ×2 at 0.9808 0.8237 0.3380; neighbours 1 P at 1.52 Å, 2 Mg at 2.03–2.12 Å
O ×2 at 0.7779 0.8126 0.0563; neighbours 1 P at 1.53 Å, 2 Mg at 2.10–2.13 Å
O ×2 at 0.5473 0.7565 0.2298; neighbours 1 P at 1.52 Å, 2 Mg at 2.04–2.20 Å
O ×2 at 0.7980 0.0673 0.2795; neighbours 1 H at 1.03 Å, 1 P at 1.58 Å, 1 Mg at 2.05 Å
O ×2 at 0.6929 0.4631 0.0859; neighbours 1 P at 1.52 Å, 2 Mg at 2.03–2.05 Å
O ×2 at 0.9414 0.4537 0.3461; neighbours 1 P at 1.54 Å, 2 Mg at 2.04 Å
O ×2 at 0.8909 0.2141 0.0933; neighbours 1 P at 1.54 Å, 1 Mg at 2.04 Å
O ×2 at 0.1240 0.5403 0.1642; neighbours 1 P at 1.54 Å, 2 Mg at 1.98–2.06 Å
O ×2 at 0.3795 0.7894 0.5080; neighbours 1 P at 1.53 Å, 2 Mg at 2.04–2.08 Å
O ×2 at 0.5268 0.6164 0.6928; neighbours 1 P at 1.51 Å, 1 Mg at 2.02 Å
O ×2 at 0.7389 0.9509 0.7593; neighbours 1 P at 1.52 Å, 2 Mg at 2.04–2.23 Å
O ×2 at 0.7343 0.7040 0.5252; neighbours 1 H at 1.00 Å, 1 P at 1.59 Å, 1 Mg at 2.08 Å
Volume 411.2 Å³ per formula unit, formation energy -110.51 eV per formula unit

### RbMgH12PO10
Space group Pmn2_1 (No. 31), 50 atoms in the conventional cell
Cell: a = 6.809 Å, b = 6.120 Å, c = 11.214 Å
Rb ×2 at 0.5000 0.8480 0.7708; neighbours 10 O at 2.88–3.74 Å
Mg ×2 at 0.5000 0.8849 0.1205; neighbours 6 O at 2.05–2.12 Å
P ×2 at 0.0000 0.5122 0.9878; neighbours 4 O at 1.53–1.55 Å
H ×4 at 0.7017 0.7090 0.3089; neighbours 1 O at 0.99 Å
H ×4 at 0.7510 0.1384 0.9881; neighbours 1 O at 0.99 Å
H ×2 at 0.5000 0.2292 0.2847; neighbours 1 O at 0.99 Å
H ×4 at 0.8827 0.4922 0.5008; neighbours 1 O at 0.99 Å
H ×2 at 0.0000 0.6672 0.6551; neighbours 1 O at 0.97 Å
H ×4 at 0.6783 0.3155 0.6893; neighbours 1 O at 0.99 Å
H ×4 at 0.3226 0.1060 0.4762; neighbours 1 O at 0.99 Å
O ×4 at 0.7759 0.2222 0.7304; neighbours 2 H at 0.99 Å, 1 Mg at 2.07 Å, 1 Rb at 3.00 Å
O ×2 at 0.0000 0.7404 0.9284; neighbours 1 P at 1.55 Å
O ×4 at 0.7109 0.9859 0.0023; neighbours 2 H at 0.99 Å, 1 Mg at 2.05 Å, 2 Rb at 3.08–3.74 Å
O ×2 at 0.0000 0.4273 0.5396; neighbours 2 H at 0.99 Å, 1 Mg at 2.12 Å, 1 Rb at 3.45 Å
O ×4 at 0.1856 0.3895 0.9469; neighbours 1 P at 1.54 Å
O ×2 at 0.5000 0.4629 0.6237; neighbours 1 P at 1.53 Å, 1 Rb at 2.88 Å
O ×2 at 0.0000 0.8048 0.6980; neighbours 2 H at 0.97–0.99 Å, 1 Mg at 2.09 Å, 2 Rb at 3.51 Å
Volume 233.6 Å³ per formula unit, formation energy -40.45 eV per formula unit

### MgH2Sb2P2O10
Space group P1 (No. 1), 17 atoms in the conventional cell
Cell: a = 5.404 Å, b = 6.079 Å, c = 7.518 Å, α = 103.07 °, β = 103.23 °, γ = 98.40 °
Mg ×1 at 0.1383 0.9748 0.4330; neighbours 5 O at 1.94–2.15 Å
Sb ×1 at 0.5546 0.4742 0.4843; neighbours 3 O at 1.93–2.07 Å
Sb ×1 at 0.9573 0.9924 0.9730; neighbours 4 O at 2.01–2.20 Å
P ×1 at 0.5726 0.9223 0.2527; neighbours 4 O at 1.51–1.58 Å
P ×1 at 0.4267 0.1437 0.7930; neighbours 4 O at 1.52–1.59 Å
H ×1 at 0.9320 0.2629 0.2663; neighbours 1 O at 0.97 Å
H ×1 at 0.0290 0.6442 0.6590; neighbours 1 O at 0.97 Å
O ×1 at 0.9049 0.5004 0.6337; neighbours 1 H at 0.97 Å, 1 Sb at 1.93 Å
O ×1 at 0.6147 0.1939 0.3127; neighbours 1 P at 1.58 Å, 1 Sb at 2.01 Å
O ×1 at 0.3870 0.2728 0.6306; neighbours 1 P at 1.59 Å, 1 Sb at 2.07 Å, 1 Mg at 2.11 Å
O ×1 at 0.6221 0.8556 0.0582; neighbours 1 P at 1.52 Å, 1 Sb at 2.17 Å
O ×1 at 0.2985 0.8201 0.2488; neighbours 1 P at 1.51 Å, 1 Mg at 1.94 Å
O ×1 at 0.7225 0.1968 0.8858; neighbours 1 P at 1.54 Å, 1 Sb at 2.01 Å
O ×1 at 0.2793 0.2275 0.9353; neighbours 1 P at 1.52 Å, 1 Sb at 2.20 Å
O ×1 at 0.7739 0.8538 0.3992; neighbours 1 P at 1.54 Å, 1 Mg at 1.94 Å
O ×1 at 0.3084 0.8946 0.6756; neighbours 1 P at 1.53 Å, 1 Mg at 2.04 Å
O ×1 at 0.0739 0.1890 0.2420; neighbours 1 H at 0.97 Å, 1 Sb at 2.01 Å, 1 Mg at 2.15 Å
Volume 229.0 Å³ per formula unit, formation energy -33.97 eV per formula unit

### MgH2Sb2P2O10
Space group P1 (No. 1), 17 atoms in the conventional cell
Cell: a = 5.273 Å, b = 6.594 Å, c = 7.301 Å, α = 63.50 °, β = 74.85 °, γ = 89.32 °
Mg ×1 at 0.9941 0.4352 0.9949; neighbours 5 O at 1.96–2.06 Å
Sb ×1 at 0.5025 0.0682 0.4929; neighbours 4 O at 2.00–2.29 Å
Sb ×1 at 0.0534 0.9189 0.0682; neighbours 4 O at 2.03–2.24 Å, 1 P at 2.87 Å
P ×1 at 0.5778 0.3139 0.7902; neighbours 4 O at 1.48–1.60 Å
P ×1 at 0.4428 0.6093 0.1610; neighbours 4 O at 1.50–1.56 Å, 1 Sb at 2.87 Å
H ×1 at 0.9511 0.0524 0.7205; neighbours 1 O at 0.98 Å
H ×1 at 0.9830 0.2617 0.3759; neighbours 1 O at 0.97 Å
O ×1 at 0.8861 0.2066 0.3079; neighbours 1 H at 0.97 Å, 1 Mg at 2.02 Å, 1 Sb at 2.07 Å
O ×1 at 0.6277 0.1308 0.7012; neighbours 1 P at 1.60 Å, 1 Sb at 2.00 Å
O ×1 at 0.3589 0.3711 0.3600; neighbours 1 P at 1.56 Å, 1 Sb at 2.03 Å
O ×1 at 0.7613 0.2596 0.9323; neighbours 1 P at 1.53 Å, 1 Mg at 1.96 Å
O ×1 at 0.2816 0.2381 0.9392; neighbours 1 P at 1.59 Å, 1 Mg at 2.06 Å, 1 Sb at 2.11 Å
O ×1 at 0.7282 0.6363 0.0393; neighbours 1 P at 1.50 Å, 1 Mg at 1.98 Å
O ×1 at 0.2487 0.6341 0.0249; neighbours 1 P at 1.56 Å, 1 Mg at 2.01 Å, 1 Sb at 2.24 Å
O ×1 at 0.6120 0.5518 0.6210; neighbours 1 P at 1.48 Å
O ×1 at 0.3739 0.8054 0.2167; neighbours 1 P at 1.53 Å, 1 Sb at 2.19 Å
O ×1 at 0.1170 0.0067 0.7539; neighbours 1 H at 0.98 Å, 2 Sb at 2.03–2.29 Å
Volume 217.7 Å³ per formula unit, formation energy -34.28 eV per formula unit

### MgV2H2P2O10
Space group P-1 (No. 2), 17 atoms in the conventional cell
Cell: a = 5.121 Å, b = 5.357 Å, c = 7.244 Å, α = 110.56 °, β = 108.11 °, γ = 92.40 °
Mg ×1 at 0.0000 0.0000 0.0000; neighbours 6 O at 2.02–2.08 Å
V ×1 at 0.5000 0.0000 0.5000; neighbours 6 O at 1.98–2.08 Å
V ×1 at 0.0000 0.5000 0.0000; neighbours 6 O at 1.97–2.04 Å
P ×2 at 0.6141 0.3997 0.2543; neighbours 4 O at 1.51–1.55 Å
H ×2 at 0.9848 0.8733 0.3103; neighbours 1 O at 0.98 Å
O ×2 at 0.8736 0.1343 0.7547; neighbours 1 H at 0.98 Å, 2 V at 2.04–2.08 Å, 1 Mg at 2.08 Å
O ×2 at 0.6829 0.7072 0.3628; neighbours 1 P at 1.52 Å, 1 V at 1.98 Å
O ×2 at 0.3405 0.7510 0.6001; neighbours 1 P at 1.51 Å, 1 V at 1.98 Å
O ×2 at 0.8003 0.3101 0.1186; neighbours 1 P at 1.55 Å, 1 V at 1.97 Å, 1 Mg at 2.06 Å
O ×2 at 0.3073 0.3170 0.1025; neighbours 1 P at 1.55 Å, 1 V at 1.98 Å, 1 Mg at 2.02 Å
Volume 174.3 Å³ per formula unit, formation energy -41.91 eV per formula unit